Crystal structures (calculated, machine-learned potential, ±0.03 eV/atom)

Na2ScCPO7
Space group P2_1/m (No. 11), 24 atoms in the conventional cell
Cell: a = 5.201 Å, b = 6.651 Å, c = 9.006 Å, β = 90.25 °
Na ×4 at 0.7369 0.0036 0.2821; neighbours 6 O at 2.23–2.74 Å
Sc ×2 at 0.2873 0.7500 0.1390; neighbours 6 O at 2.08–2.16 Å
P ×2 at 0.2111 0.2500 0.0755; neighbours 4 O at 1.52–1.55 Å
C ×2 at 0.2248 0.7500 0.4199; neighbours 3 O at 1.24–1.31 Å
O ×2 at 0.8129 0.2500 0.4440; neighbours 1 C at 1.24 Å, 2 Na at 2.23 Å
O ×2 at 0.4514 0.7500 0.3597; neighbours 1 C at 1.30 Å, 1 Sc at 2.16 Å, 2 Na at 2.36 Å
O ×2 at 0.0363 0.7500 0.3225; neighbours 1 C at 1.31 Å, 1 Sc at 2.11 Å, 2 Na at 2.32 Å
O ×4 at 0.3008 0.4383 0.1574; neighbours 1 P at 1.52 Å, 1 Sc at 2.08 Å, 1 Na at 2.56 Å
O ×2 at 0.6757 0.7500 0.0827; neighbours 1 P at 1.54 Å, 1 Sc at 2.08 Å, 2 Na at 2.48 Å
O ×2 at 0.9141 0.2500 0.0618; neighbours 1 P at 1.55 Å, 1 Sc at 2.09 Å, 2 Na at 2.74 Å
Volume 155.7 Å³ per formula unit, formation energy -2.632 eV/atom

NaSiCPO7
Space group P-1 (No. 2), 22 atoms in the conventional cell
Cell: a = 4.729 Å, b = 5.882 Å, c = 8.727 Å, α = 87.84 °, β = 86.61 °, γ = 86.90 °
Na ×2 at 0.0198 0.2317 0.1234; neighbours 6 O at 2.40–2.69 Å
Si ×2 at 0.2426 0.7536 0.3398; neighbours 6 O at 1.70–1.83 Å
P ×2 at 0.2846 0.2453 0.4379; neighbours 4 O at 1.52 Å
C ×2 at 0.4037 0.7432 0.0927; neighbours 3 O at 1.22–1.33 Å
O ×2 at 0.5123 0.2543 0.0427; neighbours 1 C at 1.22 Å, 2 Na at 2.40–2.54 Å
O ×2 at 0.1326 0.7781 0.1416; neighbours 1 C at 1.33 Å, 1 Si at 1.83 Å, 2 Na at 2.47–2.69 Å
O ×2 at 0.5510 0.7087 0.2135; neighbours 1 C at 1.30 Å, 1 Si at 1.79 Å
O ×2 at 0.1860 0.4570 0.3455; neighbours 1 P at 1.52 Å, 1 Si at 1.78 Å, 1 Na at 2.57 Å
O ×2 at 0.2832 0.0531 0.3256; neighbours 1 P at 1.52 Å, 1 Si at 1.78 Å, 1 Na at 2.40 Å
O ×2 at 0.9104 0.8042 0.4222; neighbours 1 P at 1.52 Å, 1 Si at 1.70 Å
O ×2 at 0.5843 0.2687 0.4901; neighbours 1 P at 1.53 Å, 1 Si at 1.73 Å
Volume 120.9 Å³ per formula unit, formation energy -2.356 eV/atom

Na3SnCPO7
Space group P2_1/m (No. 11), 26 atoms in the conventional cell
Cell: a = 5.618 Å, b = 6.892 Å, c = 9.449 Å, β = 98.86 °
Na ×2 at 0.7522 0.2500 0.4055; neighbours 4 O at 2.24–2.47 Å
Na ×4 at 0.2636 0.0109 0.2334; neighbours 5 O at 2.26–2.54 Å
Sn ×2 at 0.7203 0.7500 0.1481; neighbours 5 O at 2.16–2.69 Å
P ×2 at 0.7432 0.2500 0.1077; neighbours 4 O at 1.51–1.56 Å
C ×2 at 0.7036 0.7500 0.4488; neighbours 3 O at 1.27–1.32 Å
O ×2 at 0.3565 0.2500 0.4274; neighbours 1 C at 1.27 Å, 3 Na at 2.26–2.46 Å
O ×2 at 0.5331 0.7500 0.3357; neighbours 1 C at 1.32 Å, 1 Sn at 2.20 Å, 2 Na at 2.45 Å
O ×2 at 0.9215 0.7500 0.4260; neighbours 1 C at 1.28 Å, 1 Na at 2.24 Å, 1 Sn at 2.69 Å
O ×4 at 0.6385 0.0733 0.1781; neighbours 1 P at 1.55 Å, 2 Na at 2.29–2.47 Å, 1 Sn at 2.30 Å
O ×2 at 0.0148 0.2500 0.1386; neighbours 1 P at 1.51 Å, 2 Na at 2.26 Å
O ×2 at 0.3441 0.7500 0.0568; neighbours 1 P at 1.56 Å, 1 Sn at 2.16 Å, 2 Na at 2.54 Å
Volume 180.8 Å³ per formula unit, formation energy -2.102 eV/atom

Na6Sn2C4PO16
Space group P1 (No. 1), 58 atoms in the conventional cell
Cell: a = 9.859 Å, b = 9.965 Å, c = 9.979 Å, α = 60.28 °, β = 61.64 °, γ = 61.16 °
Na ×1 at 0.4558 0.0840 0.0255; neighbours 7 O at 2.27–2.75 Å
Na ×1 at 0.5786 0.3117 0.3057; neighbours 6 O at 2.31–2.59 Å
Na ×1 at 0.3079 0.2742 0.7198; neighbours 7 O at 2.24–3.03 Å
Na ×1 at 0.9379 0.1866 0.4034; neighbours 6 O at 2.25–2.93 Å
Na ×1 at 0.6809 0.2941 0.7232; neighbours 6 O at 2.21–2.48 Å
Na ×1 at 0.4365 0.0070 0.4622; neighbours 6 O at 2.31–2.85 Å
Na ×1 at 0.4566 0.4527 0.0202; neighbours 6 O at 2.25–2.57 Å
Na ×1 at 0.0447 0.4641 0.0276; neighbours 6 O at 2.25–2.57 Å
Na ×1 at 0.3032 0.8171 0.3408; neighbours 6 O at 2.24–2.70 Å
Na ×1 at 0.7932 0.5783 0.3292; neighbours 7 O at 2.34–2.91 Å
Na ×1 at 0.1793 0.4644 0.4110; neighbours 7 O at 2.23–2.80 Å
Na ×1 at 0.3094 0.6843 0.7159; neighbours 6 O at 2.28–2.61 Å
Sn ×1 at 0.8749 0.8704 0.3768; neighbours 6 O at 2.04–2.06 Å
Sn ×1 at 0.8749 0.8785 0.8640; neighbours 6 O at 2.20–2.90 Å
Sn ×1 at 0.3895 0.8374 0.9315; neighbours 5 O at 2.16–2.82 Å
Sn ×1 at 0.8913 0.3811 0.8285; neighbours 5 O at 2.18–2.89 Å
P ×1 at 0.2464 0.2626 0.2410; neighbours 4 O at 1.54 Å
P ×1 at 0.4984 0.4882 0.5099; neighbours 4 O at 1.54–1.56 Å
C ×1 at 0.7100 0.0735 0.1032; neighbours 3 O at 1.25–1.33 Å
C ×1 at 0.0910 0.0873 0.1209; neighbours 3 O at 1.24–1.33 Å
C ×1 at 0.0995 0.7100 0.1162; neighbours 3 O at 1.26–1.31 Å
C ×1 at 0.6269 0.6607 0.0771; neighbours 3 O at 1.26–1.33 Å
C ×1 at 0.6515 0.0508 0.6219; neighbours 3 O at 1.24–1.34 Å
C ×1 at 0.0854 0.1075 0.7048; neighbours 3 O at 1.24–1.32 Å
C ×1 at 0.6746 0.6402 0.6277; neighbours 3 O at 1.25–1.32 Å
C ×1 at 0.0633 0.6509 0.6270; neighbours 3 O at 1.24–1.32 Å
O ×1 at 0.6566 0.2130 0.0098; neighbours 1 C at 1.25 Å, 3 Na at 2.26–2.75 Å, 1 Sn at 2.86 Å
O ×1 at 0.2954 0.3304 0.0546; neighbours 1 P at 1.54 Å, 3 Na at 2.25–2.27 Å
O ×1 at 0.9875 0.2224 0.1256; neighbours 1 C at 1.24 Å, 2 Na at 2.35–2.44 Å
O ×1 at 0.2234 0.0694 0.0016; neighbours 1 C at 1.29 Å, 1 Sn at 2.32 Å, 2 Na at 2.49–2.55 Å
O ×1 at 0.0688 0.3639 0.3083; neighbours 1 P at 1.55 Å, 4 Na at 2.25–2.56 Å
O ×1 at 0.3610 0.2784 0.2936; neighbours 1 P at 1.55 Å, 4 Na at 2.23–2.41 Å
O ×1 at 0.7349 0.9441 0.0842; neighbours 1 C at 1.29 Å, 1 Sn at 2.20 Å, 1 Na at 2.62 Å
O ×1 at 0.7356 0.0588 0.2300; neighbours 1 C at 1.33 Å, 1 Sn at 2.06 Å, 2 Na at 2.52–2.85 Å
O ×1 at 0.2658 0.0805 0.3019; neighbours 1 P at 1.54 Å, 4 Na at 2.32–2.69 Å
O ×1 at 0.0931 0.7137 0.9910; neighbours 1 C at 1.26 Å, 1 Sn at 2.46 Å, 2 Na at 2.57–2.61 Å
O ×1 at 0.5139 0.8049 0.0797; neighbours 1 C at 1.33 Å, 1 Sn at 2.16 Å, 2 Na at 2.37–2.46 Å
O ×1 at 0.0715 0.9504 0.2429; neighbours 1 C at 1.33 Å, 1 Sn at 2.04 Å, 2 Na at 2.42–2.93 Å
O ×1 at 0.2350 0.6834 0.1289; neighbours 1 C at 1.29 Å, 1 Sn at 2.23 Å, 2 Na at 2.57 Å
O ×1 at 0.7620 0.6246 0.0903; neighbours 1 C at 1.26 Å, 2 Na at 2.34–2.40 Å, 1 Sn at 2.72 Å
O ×1 at 0.1049 0.2385 0.6861; neighbours 1 C at 1.32 Å, 1 Sn at 2.18 Å, 2 Na at 2.39–2.59 Å
O ×1 at 0.8014 0.9944 0.5264; neighbours 1 C at 1.34 Å, 1 Sn at 2.05 Å, 1 Na at 2.36 Å
O ×1 at 0.9675 0.7272 0.2393; neighbours 1 C at 1.31 Å, 1 Sn at 2.06 Å, 2 Na at 2.37–2.80 Å
O ×1 at 0.5905 0.5715 0.0495; neighbours 1 C at 1.28 Å, 2 Na at 2.33–2.59 Å, 1 Sn at 2.53 Å
O ×1 at 0.9337 0.1129 0.7573; neighbours 1 C at 1.31 Å, 2 Sn at 2.28–2.89 Å, 1 Na at 2.33 Å
O ×1 at 0.5296 0.0942 0.5836; neighbours 1 C at 1.24 Å, 3 Na at 2.38–2.53 Å
O ×1 at 0.6811 0.7837 0.5141; neighbours 1 C at 1.32 Å, 1 Sn at 2.05 Å, 2 Na at 2.43–2.91 Å
O ×1 at 0.2024 0.9865 0.6789; neighbours 1 C at 1.24 Å, 2 Na at 2.31–2.55 Å
O ×1 at 0.6442 0.0557 0.7516; neighbours 1 C at 1.29 Å, 3 Na at 2.43–3.03 Å, 1 Sn at 2.48 Å
O ×1 at 0.5048 0.6602 0.4519; neighbours 1 P at 1.54 Å, 3 Na at 2.24–2.46 Å
O ×1 at 0.0081 0.6711 0.5190; neighbours 1 C at 1.32 Å, 1 Sn at 2.04 Å, 1 Na at 2.32 Å
O ×1 at 0.1182 0.7497 0.6078; neighbours 1 C at 1.24 Å, 2 Na at 2.28–2.38 Å, 1 Sn at 2.90 Å
O ×1 at 0.6736 0.3728 0.4539; neighbours 1 P at 1.56 Å, 4 Na at 2.35–2.49 Å
O ×1 at 0.3849 0.4894 0.4434; neighbours 1 P at 1.54 Å, 4 Na at 2.31–2.70 Å
O ×1 at 0.5500 0.6309 0.7476; neighbours 1 C at 1.25 Å, 2 Na at 2.31–2.41 Å, 1 Sn at 2.82 Å
O ×1 at 0.8002 0.5123 0.6108; neighbours 1 C at 1.30 Å, 1 Sn at 2.27 Å, 2 Na at 2.48–2.58 Å
O ×1 at 0.4342 0.4247 0.6966; neighbours 1 P at 1.54 Å, 3 Na at 2.21–2.33 Å
O ×1 at 0.0545 0.5195 0.7545; neighbours 1 C at 1.30 Å, 1 Sn at 2.24 Å, 2 Na at 2.46–2.54 Å
Volume 354.6 Å³ per formula unit, formation energy -1.899 eV/atom

NaSnCPO7
Space group P2_1/m (No. 11), 22 atoms in the conventional cell
Cell: a = 4.963 Å, b = 6.446 Å, c = 9.068 Å, β = 91.51 °
Na ×2 at 0.9360 0.2500 0.1149; neighbours 5 O at 2.33–2.71 Å
Sn ×2 at 0.7601 0.7500 0.3365; neighbours 6 O at 1.99–2.09 Å
P ×2 at 0.7135 0.2500 0.4269; neighbours 4 O at 1.52–1.54 Å
C ×2 at 0.6028 0.7500 0.0723; neighbours 3 O at 1.23–1.34 Å
O ×2 at 0.4703 0.2500 0.0582; neighbours 1 C at 1.23 Å, 2 Na at 2.35–2.71 Å
O ×2 at 0.8631 0.7500 0.1147; neighbours 1 C at 1.34 Å, 1 Sn at 2.09 Å, 1 Na at 2.33 Å
O ×2 at 0.4437 0.7500 0.1853; neighbours 1 C at 1.31 Å, 1 Sn at 2.06 Å
O ×4 at 0.7813 0.4359 0.3299; neighbours 1 P at 1.53 Å, 1 Sn at 2.03 Å, 1 Na at 2.43 Å
O ×2 at 0.1287 0.7500 0.4273; neighbours 1 P at 1.52 Å, 1 Sn at 1.99 Å
O ×2 at 0.4141 0.2500 0.4657; neighbours 1 P at 1.54 Å, 1 Sn at 2.01 Å
Volume 145.0 Å³ per formula unit, formation energy -2.077 eV/atom

Na3SrCPO7
Space group P2_1/m (No. 11), 26 atoms in the conventional cell
Cell: a = 5.125 Å, b = 7.166 Å, c = 9.335 Å, β = 90.34 °
Na ×2 at 0.7374 0.7500 0.4205; neighbours 6 O at 2.39–2.63 Å
Na ×4 at 0.2613 0.5035 0.2596; neighbours 6 O at 2.32–2.63 Å
Sr ×2 at 0.7384 0.2500 0.1179; neighbours 7 O at 2.42–2.72 Å
P ×2 at 0.8012 0.7500 0.1073; neighbours 4 O at 1.53–1.55 Å
C ×2 at 0.7610 0.2500 0.4357; neighbours 3 O at 1.28 Å
O ×2 at 0.2243 0.7500 0.4270; neighbours 1 C at 1.28 Å, 4 Na at 2.37–2.63 Å
O ×2 at 0.5357 0.2500 0.3734; neighbours 1 C at 1.29 Å, 3 Na at 2.39–2.53 Å, 1 Sr at 2.61 Å
O ×2 at 0.9722 0.2500 0.3609; neighbours 1 C at 1.29 Å, 3 Na at 2.52 Å, 1 Sr at 2.56 Å
O ×4 at 0.6880 0.5773 0.1818; neighbours 1 P at 1.53 Å, 2 Na at 2.37–2.56 Å, 1 Sr at 2.43 Å
O ×2 at 0.0996 0.7500 0.1247; neighbours 1 P at 1.54 Å, 2 Na at 2.32 Å, 1 Sr at 2.42 Å
O ×2 at 0.2567 0.2500 0.0564; neighbours 1 P at 1.55 Å, 2 Sr at 2.53–2.72 Å, 2 Na at 2.63 Å
Volume 171.4 Å³ per formula unit, formation energy -2.496 eV/atom